# Relaxed crystal structure (calculated, ±0.03 eV per atom)

### Cd5V2P8O28
Space group C222_1 (No. 20), 172 atoms in the conventional cell
Cell: a = 8.741 Å, b = 9.901 Å, c = 23.920 Å
V ×8 at 0.9202 0.6564 0.6235
Cd ×4 at 0.9207 0.0000 0.5000
Cd ×8 at 0.1916 0.1497 0.8659
Cd ×4 at 0.3117 0.0000 0.5000
Cd ×4 at 0.0000 0.7060 0.2500
P ×8 at 0.1106 0.3660 0.6149
P ×8 at 0.8974 0.2965 0.0076
P ×8 at 0.8811 0.9537 0.8741
P ×8 at 0.2514 0.0463 0.7322
O ×8 at 0.3014 0.0817 0.2414
O ×8 at 0.2515 0.8570 0.0292
O ×8 at 0.9481 0.3592 0.9491
O ×8 at 0.7688 0.8061 0.6151
O ×8 at 0.9613 0.6599 0.5414
O ×8 at 0.8850 0.1454 0.0020
O ×8 at 0.0176 0.0141 0.9037
O ×8 at 0.3767 0.1194 0.6991
O ×8 at 0.1055 0.7993 0.6296
O ×8 at 0.2711 0.9993 0.5997
O ×8 at 0.8265 0.8608 0.2733
O ×8 at 0.6030 0.0181 0.6264
O ×8 at 0.8828 0.0126 0.8127
O ×8 at 0.0044 0.7077 0.1500
Volume 517.5 Å³ per formula unit, formation energy -101.66 eV per formula unit